Crystal structures (calculated, from a machine-learned potential, ±0.03 eV/atom)

### Bi12IrO20
Space group I222 (No. 23), 66 atoms in the conventional cell
Cell: a = 9.978 Å, b = 10.201 Å, c = 10.285 Å
Bi ×8 at 0.6735 0.4780 0.3229; neighbours 5 O at 2.08–2.64 Å
Bi ×8 at 0.3185 0.8237 0.5208; neighbours 5 O at 2.06–2.89 Å
Bi ×8 at 0.5192 0.1794 0.1799; neighbours 5 O at 2.08–2.59 Å
Ir ×2 at 0.5000 0.5000 0.0000; neighbours 4 O at 1.91 Å
O ×8 at 0.6994 0.3024 0.2026; neighbours 3 Bi at 2.19–2.23 Å
O ×8 at 0.7569 0.3617 0.4930; neighbours 3 Bi at 2.06–2.64 Å
O ×8 at 0.4923 0.7587 0.6290; neighbours 3 Bi at 2.08–2.53 Å
O ×8 at 0.6351 0.0111 0.2492; neighbours 3 Bi at 2.08–2.58 Å
O ×8 at 0.4093 0.5952 0.8667; neighbours 1 Ir at 1.91 Å, 3 Bi at 2.43–2.89 Å
Volume 523.5 Å³ per formula unit, formation energy -1.095 eV/atom

### Gd3FeO6
Space group Cmc2_1 (No. 36), 40 atoms in the conventional cell
Cell: a = 8.933 Å, b = 11.193 Å, c = 5.480 Å
Gd ×8 at 0.1924 0.3943 0.9589; neighbours 7 O at 2.23–2.56 Å
Gd ×4 at 0.0000 0.1037 0.0046; neighbours 7 O at 2.29–2.45 Å
Fe ×4 at 0.0000 0.3083 0.4285; neighbours 4 O at 1.88–1.90 Å
O ×8 at 0.6602 0.5158 0.7313; neighbours 4 Gd at 2.23–2.32 Å
O ×8 at 0.8427 0.7628 0.7489; neighbours 1 Fe at 1.89 Å, 3 Gd at 2.30–2.45 Å
O ×4 at 0.0000 0.5387 0.7771; neighbours 1 Fe at 1.90 Å, 4 Gd at 2.56 Å
O ×4 at 0.0000 0.2832 0.7676; neighbours 1 Fe at 1.88 Å, 3 Gd at 2.37–2.39 Å
Volume 137.0 Å³ per formula unit, formation energy -3.318 eV/atom

* * *

Crystal structures (±0.05 eV per atom)

### MgSc3Ru2
Space group P4/mmm (No. 123), 6 atoms in the conventional cell
Cell: a = 3.237 Å, c = 10.672 Å
Mg ×1 at 0.0000 0.0000 0.5000
Sc ×1 at 0.5000 0.5000 0.0000
Sc ×2 at 0.5000 0.5000 0.7121
Ru ×2 at 0.0000 0.0000 0.8468
Volume 111.9 Å³ per formula unit, formation energy -2.68 eV per formula unit

### K3Zn4As3O17
Space group Iba2 (No. 45), 108 atoms in the conventional cell
Cell: a = 10.797 Å, b = 11.006 Å, c = 15.402 Å
K ×8 at 0.7615 0.7374 0.2347
K ×4 at 0.0000 0.5000 0.5074
Zn ×8 at 0.4957 0.3551 0.9132
Zn ×8 at 0.6476 0.4926 0.0599
As ×4 at 0.5000 0.5000 0.7376
As ×8 at 0.2419 0.2596 0.9874
O ×4 at 0.5000 0.5000 0.9872
O ×8 at 0.5908 0.2229 0.9637
O ×8 at 0.5653 0.3908 0.7992
O ×8 at 0.3256 0.2992 0.8998
O ×8 at 0.7756 0.3846 0.0148
O ×8 at 0.6105 0.4347 0.1766
O ×8 at 0.7280 0.6500 0.0732
O ×8 at 0.1263 0.4530 0.7721
O ×8 at 0.1452 0.5159 0.8348
Volume 457.6 Å³ per formula unit, formation energy -42.96 eV per formula unit

### ZrTaSi
Space group Amm2 (No. 38), 24 atoms in the conventional cell
Cell: a = 8.783 Å, b = 5.430 Å, c = 9.012 Å
Zr ×4 at 0.8185 0.0000 0.6692
Zr ×4 at 0.6961 0.0000 0.3320
Ta ×2 at 0.0000 0.0000 0.1579
Ta ×4 at 0.5000 0.2431 0.5875
Ta ×2 at 0.5000 0.0000 0.8349
Si ×4 at 0.7456 0.0000 0.0058
Si ×4 at 0.0000 0.7686 0.4092
Volume 53.7 Å³ per formula unit, formation energy -1.09 eV per formula unit

### SmFe2SiC
Space group Cmcm (No. 63), 20 atoms in the conventional cell
Cell: a = 3.798 Å, b = 10.523 Å, c = 6.797 Å
Sm ×4 at 0.5000 0.4495 0.7500
Fe ×8 at 0.5000 0.1660 0.5628
Si ×4 at 0.0000 0.2300 0.7500
C ×4 at 0.0000 0.5000 0.5000
Volume 67.9 Å³ per formula unit, formation energy -2.27 eV per formula unit